Lowest-energy products of mixtures of solids, 0 K (calculated)

EuN + Tb → Eu + TbN   -116 ± 20 kJ/mol
IrBr3 + Pr → Ir + PrBr3   -705 ± 10 kJ/mol
Na2Te + CdTe: no products of lower energy found

---

HBr + TaBr5: no products of lower energy found

MgS + Mo: no products of lower energy found

3 TiF4 + 4 Ce -> 3 Ti + 4 CeF3
Formation energies (kJ/mol): TiF4 -1672.34; Ce 0.00; Ti 0.00; CeF3 -1710.06.
ΔE = 3×(0.00) + 4×(-1710.06) − 3×(-1672.34) − 4×(0.00) ≈ -1823 ± 40 kJ/mol

---

PCl3 + 3 Rh → RhCl3 + Rh2P   -2.10 ± 0.14 eV
Er2S3 + RuS2: no products of lower energy found